## Ternary oxides from P2O5 and oxides of the 3d metals (computed, ±6 kcal/mol)

element,reaction,reaction energy per formula unit formed (kcal/mol)
Mn,4 MnO + P2O5 ⟶ Mn4P2O9,-103
Ni,4 NiO + P2O5 ⟶ Ni4P2O9,-66
Cu,4 CuO + P2O5 ⟶ Cu4P2O9,-67

---

## Ternary oxides from CaO and oxides of the pnictogens (±0.15 eV)

P: reaction P2O5 + CaO -> CaP2O6; reaction energy per formula unit formed -3.30 eV; change in volume 5.8 %. As: reaction As2O5 + CaO -> CaAs2O6; reaction energy per formula unit formed -2.70 eV; change in volume -8.5 %. Sb: reaction Sb2O5 + CaO -> CaSb2O6; reaction energy per formula unit formed -2.41 eV; change in volume 11.6 %.

---

## Ternary oxides from CaO and oxides of group 5

element  reaction               reaction energy per formula unit formed (eV)  change in volume (%)
V        V2O5 + CaO = CaV2O6    -1.54                                         7.2
Nb       Nb2O5 + CaO = CaNb2O6  -1.52                                         0.8
Ta       Ta2O5 + CaO = CaTa2O6  -1.56                                         0.4